# Crystal structures (computed, ±0.7 kcal/mol per atom)

### AlW2SbO8
Space group P1 (No. 1), 12 atoms in the conventional cell
Cell: a = 4.885 Å, b = 5.187 Å, c = 6.187 Å, α = 112.46 °, β = 102.75 °, γ = 95.05 °
Al ×1 at 0.5307 0.1508 0.8874
Sb ×1 at 0.9677 0.7132 0.8878
W ×1 at 0.2894 0.6020 0.3816
W ×1 at 0.8328 0.0195 0.4320
O ×1 at 0.3667 0.3480 0.1189
O ×1 at 0.0926 0.3545 0.4893
O ×1 at 0.4384 0.9226 0.3085
O ×1 at 0.2021 0.9544 0.6546
O ×1 at 0.7539 0.0079 0.0663
O ×1 at 0.7267 0.3173 0.7476
O ×1 at 0.6765 0.7678 0.6078
O ×1 at 0.9223 0.6634 0.2222
Volume 138.7 Å³ per formula unit, formation energy -576 kcal/mol

### Y3Sc3Al2O12
Space group Ia-3d (No. 230), 160 atoms in the conventional cell
Cell: a = 12.445 Å
Y ×24 at 0.8750 0.5000 0.2500
Sc ×24 at 0.7500 0.3750 0.5000
Al ×16 at 0.7500 0.2500 0.2500
O ×96 at 0.9459 0.1444 0.4763
Volume 240.9 Å³ per formula unit, formation energy -1704 kcal/mol
Same arrangement of atoms: Sr3Tm2Ge3O12, Ca3Cu2Ge3O12, Na3Mn2Ge3O12, Li3Pr3Te2O12

* * *

AlSeO10
Space group P2_1/c (No. 14), 48 atoms in the conventional cell
Cell: a = 8.321 Å, b = 8.014 Å, c = 13.311 Å, β = 124.60 °
Al ×4 at 0.9111 0.0498 0.3556; neighbours 6 O at 1.84–1.97 Å
Se ×4 at 0.3621 0.6910 0.6228; neighbours 2 O at 1.59–1.66 Å
O ×4 at 0.8988 0.9602 0.4798; neighbours 1 O at 1.58 Å, 2 Al at 1.84–1.86 Å
O ×4 at 0.9976 0.8282 0.3405; neighbours 1 O at 1.32 Å, 1 Al at 1.97 Å
O ×4 at 0.0210 0.1289 0.2776; neighbours 1 O at 1.37 Å, 1 Al at 1.84 Å
O ×4 at 0.5749 0.1688 0.5863; neighbours 1 O at 1.20 Å
O ×4 at 0.3383 0.4800 0.2754; neighbours 1 O at 1.32 Å, 1 Al at 1.88 Å
O ×4 at 0.5051 0.1468 0.3413; neighbours 1 Se at 1.59 Å
O ×4 at 0.6432 0.5409 0.6203; neighbours 1 O at 1.32 Å
O ×4 at 0.4201 0.2905 0.0666; neighbours 1 O at 1.20 Å
O ×4 at 0.8196 0.2612 0.3648; neighbours 1 Se at 1.66 Å, 1 Al at 1.89 Å
O ×4 at 0.0188 0.2977 0.2623; neighbours 2 O at 1.32–1.37 Å
Volume 182.7 Å³ per formula unit, formation energy -153 kcal/mol

Al2Se3O12
Space group P1 (No. 1), 34 atoms in the conventional cell
Cell: a = 8.191 Å, b = 8.582 Å, c = 8.880 Å, α = 66.50 °, β = 63.31 °, γ = 64.75 °
Al ×1 at 0.2877 0.2904 0.2917; neighbours 6 O at 1.88–1.98 Å
Al ×1 at 0.7906 0.7866 0.8026; neighbours 6 O at 1.88–1.99 Å
Al ×1 at 0.0750 0.0906 0.1236; neighbours 4 O at 1.70–2.03 Å
Al ×1 at 0.5388 0.6142 0.6250; neighbours 4 O at 1.71–1.92 Å
Se ×1 at 0.5699 0.4953 0.9838; neighbours 3 O at 1.67–1.75 Å
Se ×1 at 0.5052 0.9765 0.1037; neighbours 3 O at 1.66–1.72 Å
Se ×1 at 0.9482 0.5839 0.4827; neighbours 3 O at 1.66–1.74 Å
Se ×1 at 0.0941 0.4493 0.9768; neighbours 3 O at 1.66–1.74 Å
Se ×1 at 0.4614 0.0106 0.5917; neighbours 4 O at 1.59–1.69 Å
Se ×1 at 0.9724 0.0733 0.5032; neighbours 3 O at 1.67–1.74 Å
O ×1 at 0.6883 0.9672 0.9180; neighbours 1 Se at 1.66 Å, 1 Al at 1.88 Å
O ×1 at 0.3883 0.4837 0.1728; neighbours 1 Se at 1.67 Å, 1 Al at 1.88 Å
O ×1 at 0.9194 0.6410 0.9660; neighbours 1 Se at 1.66 Å, 1 Al at 1.89 Å
O ×1 at 0.1306 0.3980 0.4778; neighbours 1 Se at 1.66 Å, 1 Al at 1.88 Å
O ×1 at 0.0004 0.8750 0.6480; neighbours 1 Se at 1.67 Å, 1 Al at 1.89 Å
O ×1 at 0.4745 0.1766 0.4170; neighbours 1 Se at 1.63 Å, 1 Al at 1.98 Å
O ×1 at 0.3182 0.0309 0.0343; neighbours 1 Al at 1.70 Å, 1 Se at 1.72 Å
O ×1 at 0.4406 0.5545 0.8468; neighbours 1 Al at 1.71 Å, 1 Se at 1.75 Å
O ×1 at 0.9678 0.3055 0.0254; neighbours 1 Al at 1.72 Å, 1 Se at 1.74 Å
O ×1 at 0.7709 0.4943 0.5297; neighbours 1 Al at 1.72 Å, 1 Se at 1.74 Å
O ×1 at 0.9703 0.0081 0.3419; neighbours 1 Al at 1.71 Å, 1 Se at 1.74 Å
O ×1 at 0.5150 0.8358 0.5165; neighbours 1 Se at 1.69 Å, 1 Al at 1.72 Å
O ×1 at 0.0960 0.4029 0.1798; neighbours 1 Se at 1.69 Å, 1 Al at 1.93 Å
O ×1 at 0.6468 0.9660 0.6443; neighbours 1 Se at 1.63 Å, 1 Al at 1.99 Å
O ×1 at 0.1972 0.0879 0.4075; neighbours 1 Se at 1.68 Å, 1 Al at 1.90 Å
O ×1 at 0.5798 0.6982 0.9503; neighbours 1 Se at 1.68 Å, 1 Al at 1.89 Å
O ×1 at 0.4756 0.1775 0.1156; neighbours 1 Se at 1.68 Å, 1 Al at 1.88 Å
O ×1 at 0.8857 0.6055 0.6832; neighbours 1 Se at 1.68 Å, 1 Al at 1.92 Å
O ×1 at 0.2597 0.0338 0.7439; neighbours 1 Se at 1.59 Å
O ×1 at 0.3917 0.5291 0.5745; neighbours 1 O at 1.32 Å, 1 Al at 1.92 Å
O ×1 at 0.9875 0.9507 0.0523; neighbours 1 O at 1.21 Å, 1 Al at 2.03 Å
O ×1 at 0.4584 0.5091 0.4153; neighbours 2 O at 1.23–1.32 Å
O ×1 at 0.0900 0.8053 0.0289; neighbours 1 O at 1.21 Å
O ×1 at 0.5863 0.5753 0.3079; neighbours 1 O at 1.23 Å
Volume 243.8 Å³ per formula unit, formation energy -530 kcal/mol

Al2Se3O12
Space group Pbcn (No. 60), 68 atoms in the conventional cell
Cell: a = 11.638 Å, b = 8.554 Å, c = 8.525 Å
Al ×8 at 0.1213 0.7500 0.5406; neighbours 6 O at 1.87–1.90 Å
Se ×4 at 0.0000 0.5199 0.2500; neighbours 4 O at 1.61–1.62 Å
Se ×8 at 0.1484 0.9100 0.8763; neighbours 4 O at 1.61 Å
O ×8 at 0.0200 0.1520 0.4110; neighbours 1 Se at 1.61 Å, 1 Al at 1.89 Å
O ×8 at 0.0456 0.3732 0.8920; neighbours 1 Se at 1.61 Å, 1 Al at 1.87 Å
O ×8 at 0.1062 0.4111 0.1924; neighbours 1 Se at 1.62 Å, 1 Al at 1.90 Å
O ×8 at 0.1512 0.9003 0.3866; neighbours 1 Se at 1.62 Å, 1 Al at 1.87 Å
O ×8 at 0.1910 0.8702 0.6991; neighbours 1 Se at 1.63 Å, 1 Al at 1.88 Å
O ×8 at 0.2318 0.8325 0.0063; neighbours 1 Se at 1.62 Å, 1 Al at 1.87 Å
Volume 212.2 Å³ per formula unit, formation energy -605 kcal/mol

Al2Se3O28
Space group P2_1 (No. 4), 66 atoms in the conventional cell
Cell: a = 5.762 Å, b = 24.907 Å, c = 7.954 Å, β = 101.53 °
Al ×2 at 0.1311 0.0814 0.7017; neighbours 4 O at 1.65–1.84 Å
Al ×2 at 0.1850 0.0118 0.3675; neighbours 4 O at 1.68–1.86 Å
Se ×2 at 0.5026 0.7769 0.7167; neighbours 2 O at 1.61 Å
Se ×2 at 0.6090 0.0887 0.3415; neighbours 4 O at 1.58–1.75 Å
Se ×2 at 0.4587 0.9045 0.4155; neighbours 3 O at 1.69–1.71 Å
O ×2 at 0.1328 0.8535 0.9697; neighbours 1 O at 1.21 Å
O ×2 at 0.9906 0.9593 0.8122; neighbours 1 O at 1.20 Å
O ×2 at 0.5108 0.9642 0.9716; neighbours 1 O at 1.21 Å
O ×2 at 0.7043 0.0653 0.5510; neighbours 1 O at 1.46 Å, 1 Se at 1.75 Å
O ×2 at 0.1338 0.7022 0.0980; neighbours 1 O at 1.20 Å
O ×2 at 0.6117 0.9249 0.0379; neighbours 1 O at 1.21 Å
O ×2 at 0.7918 0.1938 0.0302; neighbours 1 O at 1.20 Å
O ×2 at 0.9653 0.8407 0.4395; neighbours 1 O at 1.21 Å
O ×2 at 0.4812 0.7819 0.5125; neighbours 1 Se at 1.61 Å
O ×2 at 0.9906 0.2184 0.4885; neighbours 1 O at 1.21 Å
O ×2 at 0.8420 0.1085 0.6486; neighbours 1 O at 1.46 Å, 1 Al at 1.77 Å
O ×2 at 0.0512 0.8396 0.0910; neighbours 1 O at 1.21 Å
O ×2 at 0.4103 0.0441 0.2630; neighbours 1 Se at 1.63 Å, 1 Al at 1.86 Å
O ×2 at 0.4396 0.2940 0.8546; neighbours 1 O at 1.21 Å
O ×2 at 0.1176 0.1833 0.4547; neighbours 1 O at 1.21 Å
O ×2 at 0.2938 0.0944 0.9190; neighbours 1 O at 1.37 Å, 1 Al at 1.82 Å
O ×2 at 0.6760 0.9503 0.4753; neighbours 1 Se at 1.69 Å
O ×2 at 0.3199 0.2553 0.8043; neighbours 1 O at 1.21 Å
O ×2 at 0.7692 0.7648 0.8149; neighbours 1 Se at 1.61 Å
O ×2 at 0.3231 0.1352 0.8101; neighbours 1 O at 1.37 Å, 1 Al at 1.84 Å
O ×2 at 0.2182 0.0419 0.5598; neighbours 2 Al at 1.65–1.68 Å
O ×2 at 0.5397 0.1499 0.3279; neighbours 1 Se at 1.58 Å
O ×2 at 0.4555 0.9016 0.6267; neighbours 1 Se at 1.69 Å
O ×2 at 0.9012 0.0240 0.2314; neighbours 1 O at 1.46 Å, 1 Al at 1.80 Å
O ×2 at 0.2193 0.9438 0.3317; neighbours 1 Se at 1.71 Å, 1 Al at 1.74 Å
O ×2 at 0.9658 0.0064 0.8379; neighbours 1 O at 1.20 Å
O ×2 at 0.8467 0.0810 0.2390; neighbours 1 O at 1.46 Å, 1 Se at 1.74 Å
O ×2 at 0.9872 0.8420 0.5935; neighbours 1 O at 1.21 Å
Volume 559.3 Å³ per formula unit, formation energy -384 kcal/mol